# Relaxed crystal structures (computed, from a machine-learned potential, ±0.03 eV per atom)

### W2SbO8
Space group P2 (No. 3), 22 atoms in the conventional cell
Cell: a = 4.941 Å, b = 5.758 Å, c = 9.728 Å, β = 91.84 °
Sb ×1 at 0.0000 0.6598 0.5000; neighbours 6 O at 2.12–2.45 Å
Sb ×1 at 0.5000 0.3371 0.0000; neighbours 6 O at 1.96–2.00 Å
W ×2 at 0.5127 0.8174 0.2230; neighbours 6 O at 1.78–2.24 Å
W ×2 at 0.9902 0.1754 0.2565; neighbours 6 O at 1.77–2.18 Å
O ×2 at 0.3612 0.6373 0.6414; neighbours 1 W at 1.78 Å, 1 Sb at 2.22 Å
O ×2 at 0.1686 0.3524 0.8829; neighbours 1 W at 1.85 Å, 1 Sb at 1.97 Å
O ×2 at 0.3324 0.1215 0.1286; neighbours 1 Sb at 1.96 Å, 2 W at 2.15 Å
O ×2 at 0.1966 0.9095 0.3260; neighbours 2 W at 1.95 Å, 1 Sb at 2.45 Å
O ×2 at 0.8679 0.3930 0.6318; neighbours 1 W at 1.79 Å, 1 Sb at 2.12 Å
O ×2 at 0.6414 0.6000 0.8889; neighbours 1 W at 1.81 Å, 1 Sb at 2.00 Å
O ×2 at 0.2950 0.0998 0.6483; neighbours 2 W at 1.77–2.24 Å
O ×2 at 0.1907 0.8950 0.8663; neighbours 2 W at 1.78–2.18 Å
Volume 138.3 Å³ per formula unit, formation energy -21.45 eV per formula unit

### W5SbO15
Space group C2/m (No. 12), 84 atoms in the conventional cell
Cell: a = 7.520 Å, b = 20.410 Å, c = 7.390 Å, β = 91.06 °
Sb ×4 at 0.2827 0.0000 0.4270; neighbours 2 O at 2.06 Å
W ×8 at 0.2582 0.8395 0.2400; neighbours 6 O at 1.82–2.05 Å
W ×8 at 0.7583 0.8402 0.2635; neighbours 6 O at 1.86–1.99 Å
W ×4 at 0.7497 0.0000 0.0220; neighbours 6 O at 1.80–2.09 Å
O ×8 at 0.2258 0.8252 0.9988; neighbours 2 W at 1.82–1.97 Å
O ×8 at 0.2752 0.8665 0.4981; neighbours 2 W at 1.86–1.99 Å
O ×2 at 0.0000 0.0000 0.0000; neighbours 2 W at 1.89 Å
O ×2 at 0.5000 0.0000 0.0000; neighbours 2 W at 1.88 Å
O ×8 at 0.2626 0.9393 0.2051; neighbours 2 W at 2.05–2.09 Å, 1 Sb at 2.06 Å
O ×8 at 0.7526 0.9330 0.1814; neighbours 2 W at 1.80–1.99 Å
O ×8 at 0.5044 0.8398 0.2279; neighbours 2 W at 1.86–1.92 Å
O ×8 at 0.0052 0.8444 0.2761; neighbours 2 W at 1.86–1.93 Å
O ×8 at 0.2565 0.7501 0.3012; neighbours 2 W at 1.86–1.88 Å
Volume 283.5 Å³ per formula unit, formation energy -43.48 eV per formula unit

### YW2SbO8
Space group P1 (No. 1), 24 atoms in the conventional cell
Cell: a = 5.407 Å, b = 5.495 Å, c = 10.276 Å, α = 90.51 °, β = 98.16 °, γ = 90.25 °
Y ×1 at 0.2468 0.2616 0.2538; neighbours 8 O at 2.26–2.60 Å
Y ×1 at 0.7549 0.7386 0.7484; neighbours 8 O at 2.25–2.57 Å
Sb ×1 at 0.7995 0.7020 0.2392; neighbours 3 O at 2.02–2.08 Å
Sb ×1 at 0.2285 0.3348 0.7421; neighbours 3 O at 2.00–2.08 Å
W ×1 at 0.2613 0.8279 0.9998; neighbours 6 O at 1.76–2.14 Å
W ×1 at 0.2490 0.8329 0.5016; neighbours 6 O at 1.91–2.12 Å
W ×1 at 0.7381 0.1772 0.9971; neighbours 6 O at 1.77–2.21 Å
W ×1 at 0.7354 0.1703 0.4977; neighbours 6 O at 1.81–2.18 Å
O ×1 at 0.1084 0.6085 0.3632; neighbours 1 W at 1.94 Å, 1 Sb at 2.02 Å, 1 Y at 2.38 Å
O ×1 at 0.3485 0.5966 0.1151; neighbours 1 W at 1.76 Å, 1 Y at 2.45 Å
O ×1 at 0.8932 0.3941 0.6326; neighbours 1 W at 1.95 Å, 1 Sb at 2.02 Å, 1 Y at 2.40 Å
O ×1 at 0.6468 0.4078 0.8810; neighbours 1 W at 1.77 Å, 1 Y at 2.40 Å
O ×1 at 0.0061 0.0586 0.8964; neighbours 2 W at 2.00–2.06 Å, 1 Y at 2.57 Å
O ×1 at 0.5271 0.0432 0.6186; neighbours 2 W at 1.92–2.12 Å, 1 Y at 2.38 Å
O ×1 at 0.9829 0.9221 0.1200; neighbours 1 Sb at 2.08 Å, 2 W at 2.14–2.21 Å, 1 Y at 2.60 Å
O ×1 at 0.4716 0.9428 0.3859; neighbours 2 W at 1.91–2.10 Å, 1 Y at 2.45 Å
O ×1 at 0.6063 0.3940 0.3796; neighbours 1 W at 1.81 Å, 1 Y at 2.29 Å
O ×1 at 0.8828 0.3988 0.1418; neighbours 1 W at 1.98 Å, 1 Sb at 2.02 Å, 1 Y at 2.27 Å
O ×1 at 0.3865 0.5908 0.6304; neighbours 1 W at 1.96 Å, 1 Sb at 2.08 Å, 1 Y at 2.32 Å
O ×1 at 0.1221 0.6059 0.8525; neighbours 1 W at 2.00 Å, 1 Sb at 2.00 Å, 1 Y at 2.25 Å
O ×1 at 0.0197 0.0968 0.4008; neighbours 2 W at 1.99–2.10 Å, 1 Y at 2.27 Å
O ×1 at 0.9813 0.8981 0.5991; neighbours 2 W at 1.91–2.18 Å, 1 Y at 2.27 Å
O ×1 at 0.4596 0.1027 0.0993; neighbours 2 W at 2.00–2.03 Å, 1 Y at 2.26 Å
O ×1 at 0.5437 0.8938 0.9040; neighbours 2 W at 1.97–2.03 Å, 1 Y at 2.26 Å
Volume 151.1 Å³ per formula unit, formation energy -28.10 eV per formula unit

### YW2SbO8
Space group P1 (No. 1), 12 atoms in the conventional cell
Cell: a = 5.419 Å, b = 5.616 Å, c = 5.932 Å, α = 69.19 °, β = 65.84 °, γ = 88.67 °
Y ×1 at 0.2741 0.5312 0.1051; neighbours 8 O at 2.30–2.51 Å
Sb ×1 at 0.6925 0.0557 0.1187; neighbours 3 O at 2.03–2.21 Å
W ×1 at 0.6073 0.2670 0.6360; neighbours 6 O at 1.76–2.14 Å
W ×1 at 0.9541 0.7873 0.5850; neighbours 6 O at 1.75–2.07 Å
O ×1 at 0.2763 0.3002 0.8443; neighbours 1 W at 1.76 Å, 1 Y at 2.34 Å
O ×1 at 0.5084 0.2565 0.3522; neighbours 1 W at 1.98 Å, 1 Sb at 2.03 Å, 1 Y at 2.44 Å
O ×1 at 0.7343 0.4361 0.8412; neighbours 2 W at 2.03–2.10 Å, 1 Sb at 2.13 Å, 1 Y at 2.51 Å
O ×1 at 0.9869 0.1518 0.4300; neighbours 2 W at 1.90–2.14 Å, 1 Y at 2.34 Å
O ×1 at 0.0573 0.7562 0.8362; neighbours 1 W at 1.75 Å, 1 Y at 2.36 Å
O ×1 at 0.3049 0.7925 0.3187; neighbours 1 W at 1.90 Å, 1 Sb at 2.21 Å, 1 Y at 2.30 Å
O ×1 at 0.8487 0.5979 0.3885; neighbours 2 W at 1.98–2.07 Å, 1 Y at 2.35 Å
O ×1 at 0.5766 0.8674 0.7403; neighbours 2 W at 1.99–2.10 Å, 1 Y at 2.30 Å
Volume 152.4 Å³ per formula unit, formation energy -27.39 eV per formula unit

### Zn2WSbO6
Space group Pc (No. 7), 20 atoms in the conventional cell
Cell: a = 5.264 Å, b = 5.599 Å, c = 9.365 Å, β = 124.22 °
Zn ×2 at 0.2022 0.2206 0.2070; neighbours 6 O at 2.10–2.18 Å
Zn ×2 at 0.7195 0.7522 0.2139; neighbours 5 O at 2.01–2.30 Å
Sb ×2 at 0.9543 0.2542 0.4502; neighbours 3 O at 2.01–2.07 Å
W ×2 at 0.4820 0.2879 0.9892; neighbours 6 O at 1.85–2.17 Å
O ×2 at 0.4770 0.0586 0.1369; neighbours 1 W at 1.90 Å, 2 Zn at 2.01–2.10 Å
O ×2 at 0.5693 0.3626 0.4412; neighbours 1 Sb at 2.07 Å, 2 Zn at 2.10–2.30 Å, 1 W at 2.12 Å
O ×2 at 0.7773 0.2085 0.9489; neighbours 1 W at 1.85 Å, 2 Zn at 2.06–2.18 Å
O ×2 at 0.2851 0.4990 0.5857; neighbours 1 Sb at 2.01 Å, 1 W at 2.09 Å, 1 Zn at 2.12 Å
O ×2 at 0.1547 0.8715 0.2914; neighbours 1 W at 1.90 Å, 2 Zn at 2.09–2.17 Å
O ×2 at 0.8786 0.4077 0.2357; neighbours 1 Sb at 2.01 Å, 2 Zn at 2.07–2.14 Å, 1 W at 2.17 Å
Volume 114.1 Å³ per formula unit, formation energy -17.13 eV per formula unit

### YSbO3
Space group Cc (No. 9), 60 atoms in the conventional cell
Cell: a = 11.270 Å, b = 6.380 Å, c = 12.517 Å, β = 96.99 °
Y ×4 at 0.6630 0.9886 0.7642; neighbours 7 O at 2.27–2.48 Å
Y ×4 at 0.8329 0.5261 0.2655; neighbours 7 O at 2.28–2.41 Å
Y ×4 at 0.9771 0.0245 0.2454; neighbours 6 O at 2.21–2.48 Å
Sb ×4 at 0.5085 0.2085 0.5162; neighbours 3 O at 1.95–2.04 Å
Sb ×4 at 0.8142 0.8221 0.0099; neighbours 4 O at 1.98–2.16 Å
Sb ×4 at 0.6842 0.3464 0.9933; neighbours 4 O at 1.99–2.33 Å
O ×4 at 0.6996 0.0456 0.9555; neighbours 2 Sb at 1.99 Å, 1 Y at 2.41 Å
O ×4 at 0.8509 0.6158 0.4522; neighbours 2 Sb at 1.95–2.02 Å, 1 Y at 2.39 Å
O ×4 at 0.9518 0.0073 0.0557; neighbours 2 Sb at 1.98–2.00 Å, 1 Y at 2.36 Å
O ×4 at 0.9828 0.3821 0.1677; neighbours 1 Sb at 2.04 Å, 3 Y at 2.38–2.48 Å
O ×4 at 0.7136 0.7067 0.6526; neighbours 1 Sb at 2.01 Å, 2 Y at 2.36–2.39 Å
O ×4 at 0.8035 0.1549 0.6793; neighbours 1 Sb at 2.14 Å, 3 Y at 2.27–2.33 Å
O ×4 at 0.5128 0.7882 0.8178; neighbours 3 Y at 2.21–2.37 Å
O ×4 at 0.6547 0.6547 0.3055; neighbours 3 Y at 2.21–2.34 Å, 1 Sb at 2.33 Å
O ×4 at 0.8505 0.1813 0.3444; neighbours 1 Sb at 2.16 Å, 3 Y at 2.24–2.48 Å
Volume 74.4 Å³ per formula unit, formation energy -13.23 eV per formula unit